EO (Fm-3m), E = Zn, Cd and Hg (computed, ±3 kJ/mol per atom)

compound  a (Å)  volume per formula unit (Å³)  E–O distance (Å)  formation energy from the elements (kJ/mol)
ZnO       4.256  19.3                          2.13              -333
CdO       4.672  25.5                          2.34              -257
HgO       4.816  27.9                          2.41              -66

Ternary oxides from SiO2 and oxides of the alkaline earth metals (±0.15 eV)

element,reaction,energy per formula unit of product (eV)
Ca,3 CaO + SiO2 -> Ca3SiO5,-1.26
Sr,3 SrO + SiO2 -> Sr3SiO5,-2.08
Ba,3 BaO + SiO2 -> Ba3SiO5,-2.79

Ternary oxides from PbO2 and oxides of the lanthanides (±18 kJ/mol)

| element | reaction | reaction energy per formula unit formed (kJ/mol) |
| --- | --- | --- |
| Sm | Sm2O3 + 2 PbO2 → Pb2Sm2O7 | 6 |
| Eu | Eu2O3 + 2 PbO2 → Pb2Eu2O7 | -94 |
| Tb | Tb2O3 + 2 PbO2 → Pb2Tb2O7 | -86 |
| Dy | Dy2O3 + 2 PbO2 → Pb2Dy2O7 | -78 |
| Ho | Ho2O3 + 2 PbO2 → Pb2Ho2O7 | -66 |
| Er | Er2O3 + 2 PbO2 → Pb2Er2O7 | -57 |
| Tm | Tm2O3 + 2 PbO2 → Pb2Tm2O7 | -43 |
| Lu | Lu2O3 + 2 PbO2 → Pb2Lu2O7 | -4 |

Crystal structures (±0.03 eV per atom)

MgMn12O14F10
Space group P1 (No. 1), 37 atoms in the conventional cell
Cell: a = 4.689 Å, b = 5.573 Å, c = 14.994 Å, α = 91.63 °, β = 90.11 °, γ = 91.15 °
Mg ×1 at 0.0356 0.6066 0.2446; neighbours 2 F at 1.96 Å, 4 O at 1.96–2.04 Å
Mn ×1 at 0.9739 0.1431 0.5967; neighbours 3 O at 1.87–1.97 Å, 3 F at 2.04–2.14 Å
Mn ×1 at 0.9730 0.8489 0.7610; neighbours 3 O at 1.85–2.01 Å, 3 F at 1.95–2.10 Å
Mn ×1 at 0.9696 0.1903 0.9168; neighbours 4 O at 1.83–2.06 Å, 2 F at 1.91–2.34 Å
Mn ×1 at 0.9723 0.1356 0.2586; neighbours 4 O at 1.83–2.15 Å, 2 F at 2.02–2.20 Å
Mn ×1 at 0.9844 0.8284 0.4314; neighbours 4 O at 1.83–2.09 Å, 2 F at 1.95–2.38 Å
Mn ×1 at 0.9825 0.8738 0.0734; neighbours 4 F at 2.00–2.21 Å, 2 O at 2.04–2.14 Å
Mn ×1 at 0.5090 0.3485 0.4107; neighbours 2 F at 1.93–2.29 Å, 4 O at 1.94–2.13 Å
Mn ×1 at 0.5058 0.3490 0.0737; neighbours 3 O at 1.83–2.02 Å, 3 F at 2.08–2.14 Å
Mn ×1 at 0.4871 0.3504 0.7446; neighbours 4 O at 1.91–2.04 Å, 2 F at 2.07–2.09 Å
Mn ×1 at 0.4874 0.6444 0.9030; neighbours 4 O at 1.80–1.97 Å, 2 F at 1.96 Å
Mn ×1 at 0.4791 0.6466 0.5793; neighbours 3 O at 1.90–2.00 Å, 3 F at 1.95–2.16 Å
Mn ×1 at 0.5435 0.6302 0.2537; neighbours 4 O at 1.88–1.97 Å, 2 F at 1.95–2.19 Å
O ×1 at 0.7741 0.1164 0.7036; neighbours 3 Mn at 1.87–1.99 Å
O ×1 at 0.7855 0.1046 0.3647; neighbours 3 Mn at 1.83–2.09 Å
O ×1 at 0.7752 0.1565 0.0217; neighbours 3 Mn at 1.83–2.04 Å
O ×1 at 0.7610 0.8926 0.8637; neighbours 3 Mn at 1.85–2.05 Å
O ×1 at 0.7512 0.8814 0.5400; neighbours 3 Mn at 1.91–1.98 Å
O ×1 at 0.7894 0.8633 0.2022; neighbours 3 Mn at 1.90–2.14 Å, 1 Mg at 1.97 Å
O ×1 at 0.7031 0.4151 0.8508; neighbours 3 Mn at 1.81–2.06 Å
O ×1 at 0.7969 0.6093 0.3584; neighbours 3 Mn at 1.83–2.13 Å, 1 Mg at 2.04 Å
O ×1 at 0.7390 0.3955 0.1865; neighbours 3 Mn at 1.88–2.15 Å, 1 Mg at 1.99 Å
O ×1 at 0.2735 0.4022 0.9704; neighbours 3 Mn at 1.93–1.99 Å
O ×1 at 0.2653 0.6217 0.8049; neighbours 3 Mn at 1.80–2.04 Å
O ×1 at 0.2742 0.3738 0.6366; neighbours 3 Mn at 1.91–2.00 Å
O ×1 at 0.2904 0.6005 0.4677; neighbours 3 Mn at 1.90–2.02 Å
O ×1 at 0.2906 0.3794 0.3006; neighbours 3 Mn at 1.95–2.08 Å, 1 Mg at 1.96 Å
F ×1 at 0.7286 0.6162 0.6820; neighbours 3 Mn at 1.95–2.09 Å
F ×1 at 0.7352 0.3693 0.5183; neighbours 3 Mn at 1.93–2.16 Å
F ×1 at 0.7128 0.6394 0.0127; neighbours 3 Mn at 1.96–2.10 Å
F ×1 at 0.2666 0.6157 0.1362; neighbours 1 Mg at 1.96 Å, 3 Mn at 2.08–2.21 Å
F ×1 at 0.2180 0.1336 0.8176; neighbours 3 Mn at 1.91–2.10 Å
F ×1 at 0.2149 0.0891 0.4850; neighbours 3 Mn at 1.95–2.29 Å
F ×1 at 0.2222 0.8728 0.6573; neighbours 3 Mn at 1.95–2.14 Å
F ×1 at 0.2618 0.8860 0.9669; neighbours 3 Mn at 1.96–2.34 Å
F ×1 at 0.2235 0.1274 0.1491; neighbours 3 Mn at 2.02–2.14 Å
F ×1 at 0.2717 0.8613 0.3011; neighbours 3 Mn at 1.95–2.38 Å, 1 Mg at 1.96 Å
Volume 391.6 Å³ per formula unit, formation energy -82.62 eV per formula unit

Li5Fe2B2O8
Space group Pc (No. 7), 34 atoms in the conventional cell
Cell: a = 6.532 Å, b = 5.078 Å, c = 10.443 Å, β = 96.43 °
Li ×2 at 0.8645 0.8375 0.2114; neighbours 4 O at 1.88–2.14 Å
Li ×2 at 0.7827 0.0806 0.4194; neighbours 4 O at 1.92–2.08 Å
Li ×2 at 0.2300 0.5751 0.0804; neighbours 4 O at 1.87–2.05 Å
Li ×2 at 0.1073 0.1422 0.1601; neighbours 5 O at 1.95–2.21 Å
Li ×2 at 0.1022 0.4206 0.3147; neighbours 4 O at 1.89–2.12 Å
Fe ×2 at 0.5088 0.0868 0.1403; neighbours 4 O at 1.93–2.04 Å
Fe ×2 at 0.5003 0.5860 0.3459; neighbours 4 O at 1.81–1.97 Å
B ×2 at 0.8169 0.4080 0.0638; neighbours 3 O at 1.36–1.40 Å
B ×2 at 0.1851 0.9325 0.4284; neighbours 3 O at 1.36–1.41 Å
O ×2 at 0.9658 0.5160 0.1497; neighbours 1 B at 1.36 Å, 4 Li at 1.90–2.11 Å
O ×2 at 0.7851 0.1361 0.0705; neighbours 1 B at 1.40 Å, 3 Li at 1.92–2.21 Å, 1 Fe at 2.04 Å
O ×2 at 0.7073 0.4373 0.4704; neighbours 1 B at 1.39 Å, 1 Fe at 1.92 Å, 1 Li at 1.97 Å
O ×2 at 0.6187 0.8790 0.2874; neighbours 2 Fe at 1.81–1.93 Å, 2 Li at 1.88–1.94 Å
O ×2 at 0.3707 0.3709 0.2202; neighbours 2 Fe at 1.84–1.94 Å, 3 Li at 1.94–2.12 Å
O ×2 at 0.2551 0.9318 0.0390; neighbours 1 B at 1.38 Å, 2 Li at 1.87–1.99 Å, 1 Fe at 2.02 Å
O ×2 at 0.2478 0.6681 0.4252; neighbours 1 B at 1.41 Å, 2 Li at 1.89–2.05 Å, 1 Fe at 1.97 Å
O ×2 at 0.0528 0.0410 0.3330; neighbours 1 B at 1.36 Å, 4 Li at 1.95–2.08 Å
Volume 172.1 Å³ per formula unit, formation energy -37.95 eV per formula unit

Ternary oxides from La2O3 and oxides of group 13 (±1.9 kcal/mol)

| element | reaction | reaction energy per formula unit formed (kcal/mol) |
| --- | --- | --- |
| B | B2O3 + La2O3 ⟶ 2 LaBO3 | -27 |
| Al | Al2O3 + La2O3 ⟶ 2 LaAlO3 | -16 |
| Ga | Ga2O3 + La2O3 ⟶ 2 LaGaO3 | -11 |
| In | In2O3 + La2O3 ⟶ 2 LaInO3 | -6 |

Ternary oxides from Ta2O5 and oxides of the alkaline earth metals (±6 kcal/mol)

element: Mg, Ca, Sr, Ba
reaction: 4 MgO + Ta2O5 -> Mg4Ta2O9, 4 CaO + Ta2O5 -> Ca4Ta2O9, 4 SrO + Ta2O5 -> Sr4Ta2O9, 4 BaO + Ta2O5 -> Ba4Ta2O9
energy per formula unit of product (kcal/mol): -22, -66, -87, -110

Ternary oxides from MnO and oxides of group 5 (±3 kcal/mol)

| element | reaction | energy per formula unit of product (kcal/mol) |
| --- | --- | --- |
| V | V2O5 + MnO ⟶ MnV2O6 | -20 |
| Nb | Nb2O5 + MnO ⟶ MnNb2O6 | -19 |
| Ta | Ta2O5 + MnO ⟶ MnTa2O6 | -17 |

Crystal structures (±0.03 eV per atom)

ZnSbAsO5
Space group P2_12_12_1 (No. 19), 32 atoms in the conventional cell
Cell: a = 7.567 Å, b = 7.721 Å, c = 8.533 Å
Zn ×4 at 0.9294 0.5639 0.1014; neighbours 4 O at 1.89–2.08 Å
Sb ×4 at 0.0311 0.4792 0.7641; neighbours 4 O at 1.91–2.31 Å
As ×4 at 0.6511 0.3181 0.9281; neighbours 4 O at 1.67–1.70 Å
O ×4 at 0.8365 0.2995 0.8168; neighbours 1 As at 1.70 Å, 1 Sb at 2.07 Å
O ×4 at 0.4938 0.3964 0.8110; neighbours 1 As at 1.67 Å, 1 Zn at 1.91 Å
O ×4 at 0.6066 0.1151 0.9873; neighbours 1 As at 1.68 Å, 1 Zn at 2.07 Å, 1 Sb at 2.31 Å
O ×4 at 0.6849 0.4418 0.0891; neighbours 1 As at 1.69 Å, 1 Zn at 2.08 Å, 1 Sb at 2.30 Å
O ×4 at 0.9320 0.6539 0.8953; neighbours 1 Zn at 1.89 Å, 1 Sb at 1.91 Å
Volume 124.6 Å³ per formula unit, formation energy -12.08 eV per formula unit

Li2CuP4O12
Space group P2_1/c (No. 14), 76 atoms in the conventional cell
Cell: a = 7.729 Å, b = 11.665 Å, c = 12.342 Å, β = 118.93 °
Li ×4 at 0.3816 0.0519 0.0453; neighbours 3 O at 1.88–2.04 Å
Li ×4 at 0.2638 0.7437 0.7403; neighbours 3 O at 1.79–1.91 Å
Cu ×4 at 0.7508 0.1671 0.4928; neighbours 5 O at 1.92–2.42 Å
P ×4 at 0.5896 0.8357 0.1847; neighbours 4 O at 1.48–1.57 Å
P ×4 at 0.4269 0.4213 0.0938; neighbours 4 O at 1.48–1.59 Å
P ×4 at 0.1186 0.3389 0.6696; neighbours 4 O at 1.48–1.61 Å
P ×4 at 0.9433 0.9398 0.6364; neighbours 4 O at 1.47–1.60 Å
O ×4 at 0.7537 0.6242 0.3821; neighbours 1 P at 1.48 Å, 1 Li at 1.88 Å
O ×4 at 0.5960 0.3441 0.1224; neighbours 1 P at 1.48 Å, 1 Li at 1.82 Å, 1 Cu at 2.42 Å
O ×4 at 0.5775 0.9193 0.0908; neighbours 1 P at 1.48 Å, 2 Li at 1.88–2.04 Å
O ×4 at 0.6453 0.9023 0.3072; neighbours 2 P at 1.56–1.59 Å
O ×4 at 0.2255 0.2438 0.7766; neighbours 2 P at 1.57–1.61 Å
O ×4 at 0.1179 0.8679 0.6668; neighbours 1 P at 1.47 Å, 1 Li at 1.79 Å
O ×4 at 0.4489 0.5474 0.0884; neighbours 1 P at 1.49 Å, 1 Cu at 1.96 Å
O ×4 at 0.4061 0.7670 0.1502; neighbours 1 P at 1.50 Å, 1 Li at 1.91 Å, 1 Cu at 1.97 Å
O ×4 at 0.2426 0.3758 0.9717; neighbours 2 P at 1.58 Å
O ×4 at 0.9475 0.0615 0.6027; neighbours 1 P at 1.48 Å, 1 Cu at 1.92 Å
O ×4 at 0.1049 0.4408 0.7516; neighbours 2 P at 1.60 Å
O ×4 at 0.0861 0.7984 0.9149; neighbours 1 P at 1.49 Å, 1 Cu at 1.96 Å
Volume 243.5 Å³ per formula unit, formation energy -44.18 eV per formula unit

BaSrPrNbO6
Space group P-1 (No. 2), 20 atoms in the conventional cell
Cell: a = 5.970 Å, b = 5.995 Å, c = 8.450 Å, α = 89.54 °, β = 89.50 °, γ = 89.75 °
Ba ×2 at 0.0046 0.0242 0.7500; neighbours 11 O at 2.66–3.56 Å
Sr ×2 at 0.4914 0.5327 0.7482; neighbours 8 O at 2.54–3.13 Å
Pr ×1 at 0.5000 0.0000 0.0000; neighbours 6 O at 2.33 Å
Pr ×1 at 0.0000 0.5000 0.5000; neighbours 6 O at 2.32–2.35 Å
Nb ×1 at 0.0000 0.5000 0.0000; neighbours 6 O at 1.99 Å
Nb ×1 at 0.5000 0.0000 0.5000; neighbours 6 O at 1.99–2.01 Å
O ×2 at 0.8007 0.2390 0.0362; neighbours 1 Nb at 1.99 Å, 1 Pr at 2.33 Å, 2 Ba at 2.66–3.00 Å, 1 Sr at 2.86 Å
O ×2 at 0.6865 0.7284 0.4522; neighbours 1 Nb at 2.01 Å, 1 Pr at 2.35 Å, 2 Sr at 2.56–2.98 Å, 1 Ba at 2.91 Å
O ×2 at 0.7390 0.6978 0.0505; neighbours 1 Nb at 2.00 Å, 1 Pr at 2.34 Å, 2 Sr at 2.58–3.13 Å, 2 Ba at 2.84–3.56 Å
O ×2 at 0.7665 0.1943 0.4722; neighbours 1 Nb at 1.99 Å, 1 Pr at 2.32 Å, 2 Ba at 2.66–2.93 Å, 1 Sr at 2.92 Å
O ×2 at 0.5644 0.9581 0.7292; neighbours 1 Nb at 1.99 Å, 1 Pr at 2.33 Å, 1 Sr at 2.59 Å, 2 Ba at 2.67–3.37 Å
O ×2 at 0.9141 0.5021 0.7711; neighbours 1 Nb at 2.00 Å, 1 Pr at 2.34 Å, 1 Sr at 2.54 Å, 2 Ba at 2.92–3.18 Å
Volume 151.2 Å³ per formula unit, formation energy -33.32 eV per formula unit